Crystal structures (calculated, from a machine-learned potential, ±0.05 eV per atom)

Rh7Zn5B3
Space group Pmma (No. 51), 30 atoms in the conventional cell
Cell: a = 10.980 Å, b = 2.840 Å, c = 11.628 Å
Zn ×2; neighbours 8 Rh at 2.59–2.65 Å, 2 Zn at 2.84 Å
Zn ×4; neighbours 1 B at 2.47 Å, 8 Rh at 2.58–2.70 Å, 3 Zn at 2.66–2.84 Å
Zn ×4; neighbours 4 Zn at 2.65–2.84 Å, 8 Rh at 2.67–2.83 Å
B ×2; neighbours 6 Rh at 2.16–2.20 Å, 2 Zn at 2.47 Å
B ×4; neighbours 6 Rh at 2.09–2.21 Å
Rh ×2; neighbours 4 B at 2.21 Å, 4 Zn at 2.67 Å, 6 Rh at 2.71–2.84 Å
Rh ×2; neighbours 2 B at 2.20 Å, 8 Zn at 2.70–2.73 Å, 4 Rh at 2.84–2.91 Å
Rh ×2; neighbours 4 B at 2.18 Å, 6 Rh at 2.76–2.95 Å, 4 Zn at 2.83 Å
Rh ×4; neighbours 2 B at 2.16 Å, 6 Zn at 2.58–2.65 Å, 6 Rh at 2.72–2.91 Å
Rh ×4; neighbours 2 B at 2.09 Å, 6 Zn at 2.59–2.79 Å, 5 Rh at 2.71–2.95 Å
Volume 181.3 Å³ per formula unit, formation energy -6.95 eV per formula unit

Na3Fe2P2O10F
Space group Cmcm (No. 63), 72 atoms in the conventional cell
Cell: a = 10.374 Å, b = 8.996 Å, c = 9.056 Å
Na ×8; neighbours 6 O at 2.30–2.61 Å, 1 F at 2.46 Å
Na ×4; neighbours 6 O at 2.33–2.61 Å, 1 F at 2.37 Å
Fe ×8; neighbours 5 O at 1.66–2.05 Å, 1 F at 2.00 Å
P ×8; neighbours 4 O at 1.53 Å
O ×8; neighbours 1 Fe at 1.66 Å, 3 Na at 2.61 Å
O ×16; neighbours 1 P at 1.53 Å, 1 Fe at 2.05 Å, 2 Na at 2.33–2.54 Å
O ×16; neighbours 1 P at 1.53 Å, 1 Fe at 1.95 Å, 1 Na at 2.30 Å
F ×4; neighbours 2 Fe at 2.00 Å, 3 Na at 2.37–2.46 Å
Volume 211.3 Å³ per formula unit, formation energy -38.87 eV per formula unit

Hf9Re4Si
Space group P6_3/mmc (No. 194), 28 atoms in the conventional cell
Cell: a = 8.527 Å, c = 8.617 Å
Hf ×12; neighbours 1 Si at 2.68 Å, 4 Re at 2.87–3.05 Å, 9 Hf at 3.00–3.53 Å
Hf ×6; neighbours 2 Re at 2.88 Å, 1 Si at 3.05 Å, 10 Hf at 3.20–3.25 Å
Re ×6; neighbours 4 Re at 2.69–2.79 Å, 8 Hf at 2.87–3.05 Å
Re ×2; neighbours 6 Re at 2.69 Å, 6 Hf at 2.91 Å
Si ×2; neighbours 9 Hf at 2.68–3.05 Å
Volume 271.3 Å³ per formula unit, formation energy -5.49 eV per formula unit

CaReN2
Space group R-3m (No. 166), 12 atoms in the conventional cell
Cell: a = 3.117 Å, c = 16.131 Å
Ca ×3; neighbours 6 N at 2.37 Å
Re ×3; neighbours 6 N at 2.13 Å
N ×6; neighbours 3 Re at 2.13 Å, 3 Ca at 2.37 Å
Volume 45.2 Å³ per formula unit, formation energy -1.65 eV per formula unit

---

Mg5Ti
Space group R32 (No. 155), 18 atoms in the conventional cell
Cell: a = 5.380 Å, c = 15.501 Å
Mg ×9; neighbours 10 Mg at 3.05–3.23 Å, 2 Ti at 3.13 Å
Mg ×6; neighbours 3 Ti at 3.11 Å, 9 Mg at 3.11–3.18 Å
Ti ×3; neighbours 12 Mg at 3.11–3.13 Å
Volume 129.6 Å³ per formula unit, formation energy 0.92 eV per formula unit

Na14Zn6Hf2Si5S7O48
Space group P1 (No. 1), 246 atoms in the conventional cell
Cell: a = 9.002 Å, b = 15.463 Å, c = 22.020 Å, α = 91.31 °, β = 90.83 °, γ = 90.12 °
Na: neighbours 4 to 9 O at 2.21–3.04 Å
Hf: neighbours 6 O at 1.93–2.38 Å
Zn: neighbours 3 to 6 O at 1.85–2.32 Å
Si: neighbours 4 O at 1.60–1.68 Å
S: neighbours 4 O at 1.44–1.52 Å
O: neighbours 0 to 1 S at 1.44–1.52 Å, 0 to 1 Zn at 1.85–2.32 Å, 0 to 1 Si at 1.60–1.68 Å, 0 to 4 Na at 2.21–3.04 Å, 0 to 1 Hf at 1.93–2.38 Å
Volume 1021.3 Å³ per formula unit, formation energy -185.99 eV per formula unit

Ho5Bi3
Space group Pnma (No. 62), 32 atoms in the conventional cell
Cell: a = 11.782 Å, b = 9.373 Å, c = 8.125 Å
Ho ×8; neighbours 5 Bi at 3.04–3.52 Å, 10 Ho at 3.28–4.52 Å
Ho ×4; neighbours 6 Bi at 3.08–3.38 Å, 12 Ho at 3.50–4.69 Å
Ho ×4; neighbours 5 Bi at 3.09–3.18 Å, 10 Ho at 3.28–4.70 Å
Ho ×4; neighbours 5 Bi at 3.04–3.32 Å, 12 Ho at 3.42–4.69 Å
Bi ×4; neighbours 8 Ho at 3.04–3.38 Å
Bi ×8; neighbours 9 Ho at 3.16–3.52 Å
Volume 224.3 Å³ per formula unit, formation energy -6.76 eV per formula unit

KZn2HP2O8
Space group P-1 (No. 2), 28 atoms in the conventional cell
Cell: a = 5.191 Å, b = 8.825 Å, c = 9.376 Å, α = 97.00 °, β = 101.73 °, γ = 106.84 °
K ×2; neighbours 7 O at 2.67–3.38 Å
Zn ×2; neighbours 4 O at 1.90–1.96 Å
Zn ×2; neighbours 4 O at 1.92–2.01 Å
P ×2; neighbours 4 O at 1.52–1.57 Å
P ×2; neighbours 4 O at 1.52–1.58 Å
H ×2; neighbours 1 O at 0.99 Å
O ×2; neighbours 1 P at 1.52 Å, 1 Zn at 1.90 Å, 1 K at 2.75 Å
O ×2; neighbours 1 P at 1.57 Å, 2 Zn at 1.96–2.01 Å
O ×2; neighbours 1 P at 1.53 Å, 1 Zn at 1.92 Å, 1 K at 2.74 Å
O ×2; neighbours 1 P at 1.52 Å, 1 Zn at 1.92 Å, 1 K at 2.91 Å
O ×2; neighbours 1 P at 1.52 Å, 1 Zn at 1.94 Å, 1 K at 2.67 Å
O ×2; neighbours 1 P at 1.53 Å, 1 Zn at 1.97 Å
O ×2; neighbours 1 P at 1.52 Å, 1 Zn at 1.94 Å, 1 K at 2.73 Å
O ×2; neighbours 1 H at 0.99 Å, 1 P at 1.58 Å, 2 K at 2.70–3.38 Å
Volume 197.5 Å³ per formula unit, formation energy -32.08 eV per formula unit

NdOF
Space group F-43m (No. 216), 12 atoms in the conventional cell
Cell: a = 5.568 Å
Nd ×4; neighbours 4 O at 2.41 Å, 4 F at 2.41 Å
O ×4; neighbours 4 Nd at 2.41 Å
F ×4; neighbours 4 Nd at 2.41 Å
Volume 43.1 Å³ per formula unit, formation energy -12.26 eV per formula unit

Cs3ErCl6
Space group Fm-3m (No. 225), 40 atoms in the conventional cell
Cell: a = 11.558 Å
Cs ×8; neighbours 12 Cl at 4.10 Å
Cs ×4; neighbours 6 Cl at 3.19 Å
Er ×4; neighbours 6 Cl at 2.59 Å
Cl ×24; neighbours 1 Er at 2.59 Å, 5 Cs at 3.19–4.10 Å
Volume 386.0 Å³ per formula unit, formation energy -24.51 eV per formula unit